# Relaxed crystal structure (calculated, machine-learned potential, ±5 kJ/mol per atom)

Sm3Co4Sn13
Space group Pm-3n (No. 223), 40 atoms in the conventional cell
Cell: a = 9.475 Å
Sm ×6; neighbours 12 Sn at 3.29–3.36 Å, 4 Co at 3.35 Å, 2 Sm at 4.74 Å
Co ×8; neighbours 6 Sn at 2.58 Å, 3 Sm at 3.35 Å
Sn ×2; neighbours 12 Sn at 3.24 Å
Sn ×24; neighbours 2 Co at 2.58 Å, 4 Sn at 2.97–3.24 Å, 3 Sm at 3.29–3.36 Å
Volume 425.3 Å³ per formula unit, formation energy -860 kJ/mol

* * *

# Relaxed crystal structure (±0.05 eV/atom)

### Sm12Co6Sn
Space group Im-3 (No. 204), 38 atoms in the conventional cell
Cell: a = 9.753 Å
Sm ×24 at 0.3065 0.1990 0.5000
Co ×12 at 0.0000 0.5000 0.1153
Sn ×2 at 0.5000 0.5000 0.5000
Volume 463.9 Å³ per formula unit, formation energy -0.225 eV/atom
Same arrangement of atoms: Nd12Co6Sn, Pr12Co6Pb, La12Co6Pb, Pr12Ni6Pb